# Crystal structures of BaW16P4O56 (computed, from a machine-learned potential, ±7 meV/atom)

A) C2, 1039.7 Å³ per formula unit, energy above the lowest 0 meV/atom; a = 17.089 Å, b = 7.491 Å, c = 17.886 Å, β = 114.8 °
   Ba: 10 O at 2.73–3.61 Å
   P: 4 O at 1.49–1.58 Å
   W: 6 O at 1.76–2.15 Å
   O: 0 to 2 W at 1.76–2.15 Å, 0 to 2 P at 1.49–1.58 Å, 0 to 1 Ba at 2.73–3.61 Å
B) P-1, 1039.6 Å³ per formula unit, energy above the lowest 0 meV/atom; a = 7.490 Å, b = 9.328 Å, c = 16.701 Å, α = 81.5 °, β = 77.0 °, γ = 66.4 °
   Ba: 10 O at 2.73–3.61 Å
   P: 4 O at 1.49–1.58 Å
   W: 6 O at 1.76–2.15 Å
   O: 0 to 2 W at 1.76–2.15 Å, 0 to 1 Ba at 2.73–3.61 Å, 0 to 2 P at 1.49–1.58 Å

---

# Crystal structures of BaWO4 (±4 kJ/mol)

a) P2_1/c, 86.9 Å³ per formula unit, energy above the lowest 11.7 kJ/mol
   Ba: 11 O at 2.54–3.44 Å
   W: 6 O at 1.76–2.33 Å
   O: 1 to 2 W at 1.76–2.33 Å, 2 to 4 Ba at 2.54–3.44 Å

b) P2_1/m, 85.4 Å³ per formula unit, energy above the lowest 43.1 kJ/mol
   Ba: 13 O at 2.63–3.35 Å
   W: 6 O at 1.80–2.38 Å
   O: 1 to 2 W at 1.80–2.38 Å, 3 to 4 Ba at 2.63–3.35 Å

c) I4_1/amd, 113.6 Å³ per formula unit, energy above the lowest 28.9 kJ/mol
   Ba: 8 O at 2.68–2.84 Å
   W: 4 O at 1.78 Å
   O: 1 W at 1.78 Å, 2 Ba at 2.68–2.84 Å

d) I4_1/a, 99.1 Å³ per formula unit, energy above the lowest 0.0 kJ/mol
   Ba: 8 O at 2.73–2.76 Å
   W: 4 O at 1.78 Å
   O: 1 W at 1.78 Å, 2 Ba at 2.73–2.76 Å

---

# Crystal structures of BaY3Cl11 (±2 kcal/mol)

A) P2_12_12_1, 466.4 Å³ per formula unit, energy above the lowest 0.0 kcal/mol; a = 7.215 Å, b = 8.340 Å, c = 31.002 Å
   Ba: 6 Cl at 3.00–3.24 Å
   Y: 6 Cl at 2.55–2.69 Å
   Cl: 1 to 2 Y at 2.55–2.69 Å, 0 to 2 Ba at 3.00–3.24 Å

B) Pmma, 504.6 Å³ per formula unit, energy above the lowest 2.0 kcal/mol; a = 10.149 Å, b = 5.277 Å, c = 18.845 Å
   Ba: 7 Cl at 2.85–3.36 Å
   Y: 6 Cl at 2.61–2.64 Å
   Cl: 0 to 2 Ba at 2.85–3.36 Å, 0 to 2 Y at 2.61–2.64 Å